# Crystal structure (computed, machine-learned potential, ±0.07 eV per atom)

AcSm3
Space group P6_3/mmc (No. 194), 8 atoms in the conventional cell
Cell: a = 7.415 Å, c = 5.921 Å
Ac ×2 at 0.6667 0.3333 0.2500; neighbours 12 Sm at 3.68–3.71 Å, 6 Ac at 5.20 Å
Sm ×6 at 0.3261 0.1630 0.7500; neighbours 8 Sm at 3.63–3.79 Å, 4 Ac at 3.68–3.71 Å
Volume 140.9 Å³ per formula unit, formation energy 0.12 eV per formula unit